## Crystal structures (computed, from a machine-learned potential, ±5 kJ/mol per atom)

Na4Zn3SiGeS5O24
Space group P1 (No. 1), 114 atoms in the conventional cell
Cell: a = 8.483 Å, b = 8.499 Å, c = 21.918 Å, α = 88.33 °, β = 88.51 °, γ = 60.69 °
Na: neighbours 6 to 9 O at 2.17–3.03 Å
Zn: neighbours 4 to 6 O at 1.85–2.31 Å
Si: neighbours 4 O at 1.57–1.69 Å
Ge: neighbours 5 to 6 O at 1.74–2.21 Å
S: neighbours 4 O at 1.44–1.55 Å
O: neighbours 0 to 1 S at 1.44–1.55 Å, 0 to 1 Zn at 1.85–2.31 Å, 0 to 3 Na at 2.17–3.03 Å, 0 to 1 Si at 1.57–1.69 Å, 0 to 1 Ge at 1.74–2.21 Å
Volume 459.1 Å³ per formula unit, formation energy −6974 kJ/mol

MgFe6O10F2
Space group P1 (No. 1), 19 atoms in the conventional cell
Cell: a = 5.548 Å, b = 5.794 Å, c = 7.351 Å, α = 107.41 °, β = 98.30 °, γ = 111.42 °
Mg ×1 at 0.0022 0.4953 0.0083; neighbours 1 F at 1.95 Å, 5 O at 1.97–2.16 Å
Fe ×1 at 0.3779 0.4310 0.7897; neighbours 5 O at 1.84–2.05 Å
Fe ×1 at 0.6691 0.9786 0.6622; neighbours 6 O at 1.80–2.12 Å
Fe ×1 at 0.3540 0.0258 0.3601; neighbours 4 O at 1.86–2.07 Å, 2 F at 1.96–2.07 Å
Fe ×1 at 0.6328 0.5710 0.2207; neighbours 5 O at 1.86–2.04 Å
Fe ×1 at 0.9959 0.5444 0.5296; neighbours 5 O at 1.84–1.99 Å
Fe ×1 at 0.9936 0.9903 0.9846; neighbours 4 O at 1.90–2.02 Å, 2 F at 2.01–2.04 Å
O ×1 at 0.3584 0.6532 0.6397; neighbours 3 Fe at 1.84–1.98 Å
O ×1 at 0.0348 0.6698 0.3167; neighbours 3 Fe at 1.92–2.07 Å, 1 Mg at 2.14 Å
O ×1 at 0.7353 0.1203 0.9280; neighbours 2 Fe at 1.80–1.90 Å, 1 Mg at 1.97 Å
O ×1 at 0.4288 0.1467 0.6361; neighbours 3 Fe at 1.84–1.94 Å
O ×1 at 0.5962 0.8584 0.3902; neighbours 3 Fe at 1.84–1.95 Å
O ×1 at 0.9179 0.8330 0.6981; neighbours 3 Fe at 1.89–1.99 Å
O ×1 at 0.6407 0.3470 0.3668; neighbours 3 Fe at 1.86–1.94 Å
O ×1 at 0.9785 0.3493 0.6963; neighbours 3 Fe at 1.89–2.12 Å, 1 Mg at 2.16 Å
O ×1 at 0.2827 0.3490 0.0214; neighbours 3 Fe at 1.95–2.02 Å, 1 Mg at 2.03 Å
O ×1 at 0.7309 0.6504 0.9881; neighbours 3 Fe at 1.96–2.00 Å, 1 Mg at 2.02 Å
F ×1 at 0.0838 0.1479 0.2826; neighbours 2 Fe at 1.96–2.01 Å
F ×1 at 0.2696 0.8529 0.0548; neighbours 1 Mg at 1.95 Å, 2 Fe at 2.04–2.07 Å
Volume 201.2 Å³ per formula unit, formation energy −3284 kJ/mol

CsMgNbP2O8
Space group P1 (No. 1), 13 atoms in the conventional cell
Cell: a = 5.049 Å, b = 5.328 Å, c = 8.903 Å, α = 89.40 °, β = 88.47 °, γ = 62.82 °
Cs ×1 at 0.0074 0.9812 0.0258; neighbours 10 O at 3.00–3.75 Å
Mg ×1 at 0.2615 0.4516 0.6090; neighbours 5 O at 1.97–2.20 Å
Nb ×1 at 0.9853 0.0129 0.5035; neighbours 6 O at 2.04–2.26 Å
P ×1 at 0.3725 0.3506 0.3175; neighbours 4 O at 1.47–1.58 Å
P ×1 at 0.6375 0.6309 0.7157; neighbours 4 O at 1.48–1.60 Å
O ×1 at 0.6865 0.3282 0.6599; neighbours 1 P at 1.60 Å, 1 Mg at 2.00 Å, 1 Nb at 2.16 Å, 1 Cs at 3.75 Å
O ×1 at 0.8291 0.7131 0.6082; neighbours 1 P at 1.54 Å, 1 Mg at 1.98 Å, 1 Nb at 2.26 Å
O ×1 at 0.7158 0.6254 0.8750; neighbours 1 P at 1.48 Å, 3 Cs at 3.20–3.43 Å
O ×1 at 0.2989 0.8087 0.6860; neighbours 1 P at 1.56 Å, 1 Mg at 2.12 Å, 1 Nb at 2.20 Å, 1 Cs at 3.28 Å
O ×1 at 0.2639 0.3562 0.1648; neighbours 1 P at 1.47 Å, 3 Cs at 3.11–3.54 Å
O ×1 at 0.2616 0.2091 0.4441; neighbours 1 P at 1.58 Å, 1 Mg at 1.97 Å, 1 Nb at 2.14 Å
O ×1 at 0.7159 0.1982 0.3272; neighbours 1 P at 1.55 Å, 1 Nb at 2.04 Å, 1 Cs at 3.00 Å
O ×1 at 0.2767 0.6463 0.3917; neighbours 1 P at 1.57 Å, 1 Nb at 2.08 Å, 1 Mg at 2.20 Å, 1 Cs at 3.68 Å
Volume 213.0 Å³ per formula unit, formation energy −3143 kJ/mol

Li5V3P8O29
Space group P1 (No. 1), 90 atoms in the conventional cell
Cell: a = 9.528 Å, b = 9.569 Å, c = 14.118 Å, α = 88.83 °, β = 88.45 °, γ = 60.34 °
Li: neighbours 4 to 5 O at 1.82–2.40 Å
V: neighbours 6 O at 1.72–2.03 Å
P: neighbours 4 O at 1.46–1.64 Å
O: neighbours 1 to 2 P at 1.46–1.64 Å, 0 to 3 Li at 1.82–2.40 Å, 0 to 1 V at 1.72–2.03 Å
Volume 559.1 Å³ per formula unit, formation energy −10763 kJ/mol

Ho4Ni10Ga21
Space group C2/m (No. 12), 70 atoms in the conventional cell
Cell: a = 20.653 Å, b = 4.050 Å, c = 15.276 Å, β = 124.77 °
Ho ×4 at 0.2705 0.5000 0.6758; neighbours 11 Ga at 2.85–3.41 Å, 7 Ni at 3.06–3.61 Å, 2 Ho at 4.05 Å
Ho ×4 at 0.1200 0.0000 0.8326; neighbours 11 Ga at 2.85–3.40 Å, 7 Ni at 2.98–3.65 Å, 2 Ho at 4.05 Å
Ga ×4 at 0.6173 0.5000 0.0528; neighbours 3 Ni at 2.34–2.51 Å, 2 Ga at 2.90 Å, 2 Ho at 3.40 Å
Ga ×4 at 0.0063 0.0000 0.5907; neighbours 4 Ni at 2.51–2.71 Å, 6 Ga at 2.63–2.88 Å, 1 Ho at 3.05 Å
Ga ×4 at 0.6147 0.0000 0.2038; neighbours 3 Ni at 2.46–2.58 Å, 5 Ga at 2.63–2.96 Å, 2 Ho at 2.85 Å
Ga ×4 at 0.2976 0.0000 0.9972; neighbours 3 Ni at 2.47–2.49 Å, 4 Ga at 2.66–2.86 Å, 3 Ho at 2.95–3.04 Å
Ga ×4 at 0.2005 0.0000 0.5033; neighbours 4 Ni at 2.49–2.60 Å, 5 Ga at 2.79–2.92 Å, 3 Ho at 2.96–3.12 Å
Ga ×4 at 0.1263 0.5000 0.6944; neighbours 4 Ni at 2.49–2.55 Å, 5 Ga at 2.74–2.90 Å, 3 Ho at 2.98–3.15 Å
Ga ×4 at 0.1016 0.5000 0.4983; neighbours 4 Ni at 2.36–2.44 Å, 5 Ga at 2.73–2.85 Å, 1 Ho at 2.95 Å
Ga ×4 at 0.2485 0.0000 0.7943; neighbours 3 Ni at 2.44–2.50 Å, 4 Ga at 2.66–2.90 Å, 3 Ho at 2.92–3.03 Å
Ga ×4 at 0.0648 0.0000 0.2951; neighbours 5 Ni at 2.51–2.56 Å, 6 Ga at 2.79–2.98 Å, 2 Ho at 3.14–3.17 Å
Ga ×2 at 0.0000 0.5000 0.0000; neighbours 4 Ni at 2.46 Å, 8 Ga at 2.58–2.90 Å
Ga ×4 at 0.9596 0.5000 0.1318; neighbours 3 Ni at 2.43–2.57 Å, 5 Ga at 2.58–2.98 Å, 2 Ho at 2.85 Å
Ni ×4 at 0.0019 0.5000 0.6850; neighbours 7 Ga at 2.36–2.56 Å, 1 Ni at 2.72 Å, 2 Ho at 2.98 Å
Ni ×4 at 0.9761 0.0000 0.8942; neighbours 9 Ga at 2.46–2.58 Å, 1 Ni at 2.79 Å, 2 Ho at 3.59–3.61 Å
Ni ×4 at 0.1529 0.5000 0.3885; neighbours 7 Ga at 2.44–2.55 Å, 1 Ni at 2.72 Å, 3 Ho at 3.06–3.61 Å
Ni ×4 at 0.1330 0.0000 0.6041; neighbours 8 Ga at 2.44–2.71 Å, 3 Ho at 3.13–3.65 Å
Ni ×4 at 0.2496 0.5000 0.8846; neighbours 7 Ga at 2.34–2.55 Å, 4 Ho at 3.08–3.56 Å
Volume 524.8 Å³ per formula unit, formation energy −1985 kJ/mol

Li4Fe3Ti2Sb3O16
Space group Pc (No. 7), 56 atoms in the conventional cell
Cell: a = 9.627 Å, b = 6.009 Å, c = 10.634 Å, β = 90.51 °
Li ×2 at 0.8881 0.2510 0.1657; neighbours 4 O at 1.93–2.09 Å
Li ×2 at 0.9831 0.2490 0.4875; neighbours 4 O at 1.79–2.15 Å
Li ×2 at 0.5052 0.2493 0.4958; neighbours 4 O at 1.78–2.00 Å
Li ×2 at 0.4026 0.7504 0.3210; neighbours 4 O at 1.94–2.13 Å
Ti ×2 at 0.5036 0.2516 0.1778; neighbours 6 O at 1.74–2.37 Å
Ti ×2 at 0.9717 0.7499 0.3535; neighbours 6 O at 1.82–2.47 Å
Fe ×2 at 0.7146 0.5089 0.4185; neighbours 6 O at 1.99–2.25 Å
Fe ×2 at 0.7148 0.0099 0.9188; neighbours 6 O at 1.99–2.26 Å
Fe ×2 at 0.2158 0.7502 0.8303; neighbours 6 O at 2.09–2.13 Å
Sb ×2 at 0.7154 0.7509 0.1745; neighbours 6 O at 1.96–2.05 Å
Sb ×2 at 0.2155 0.0050 0.0818; neighbours 6 O at 1.94–2.03 Å
Sb ×2 at 0.2167 0.5009 0.5815; neighbours 6 O at 1.95–2.03 Å
O ×2 at 0.3367 0.2513 0.0121; neighbours 2 Sb at 2.03 Å, 1 Li at 2.13 Å, 1 Ti at 2.37 Å
O ×2 at 0.1045 0.2534 0.1559; neighbours 2 Sb at 2.00 Å, 1 Li at 2.09 Å, 1 Fe at 2.13 Å
O ×2 at 0.3207 0.7534 0.0063; neighbours 1 Li at 1.78 Å, 2 Sb at 1.99 Å, 1 Fe at 2.12 Å
O ×2 at 0.7986 0.7509 0.0072; neighbours 1 Li at 1.79 Å, 1 Sb at 1.96 Å, 2 Fe at 1.99 Å
O ×2 at 0.1069 0.7512 0.1568; neighbours 2 Sb at 2.02 Å, 1 Li at 2.15 Å, 1 Ti at 2.47 Å
O ×2 at 0.5778 0.2507 0.3272; neighbours 1 Ti at 1.74 Å, 1 Li at 1.93 Å, 2 Fe at 2.25 Å
O ×2 at 0.6045 0.7503 0.3297; neighbours 1 Li at 1.94 Å, 1 Sb at 1.97 Å, 2 Fe at 2.02 Å
O ×2 at 0.8544 0.7491 0.4868; neighbours 1 Ti at 1.82 Å, 1 Li at 1.93 Å, 2 Fe at 2.10 Å
O ×2 at 0.5915 0.9945 0.0978; neighbours 1 Ti at 1.96 Å, 1 Li at 2.00 Å, 1 Sb at 2.05 Å, 1 Fe at 2.25 Å
O ×2 at 0.5920 0.4932 0.5974; neighbours 1 Ti at 1.95 Å, 1 Li at 2.00 Å, 1 Sb at 2.05 Å, 1 Fe at 2.25 Å
O ×2 at 0.3391 0.0283 0.2282; neighbours 1 Sb at 1.96 Å, 1 Li at 2.03 Å, 1 Fe at 2.09 Å, 1 Ti at 2.15 Å
O ×2 at 0.3409 0.5237 0.7266; neighbours 1 Sb at 1.95 Å, 1 Li at 2.02 Å, 1 Fe at 2.13 Å, 1 Ti at 2.14 Å
O ×2 at 0.8433 0.5314 0.2517; neighbours 1 Li at 1.97 Å, 1 Sb at 1.98 Å, 1 Ti at 2.10 Å, 1 Fe at 2.18 Å
O ×2 at 0.8437 0.0308 0.7520; neighbours 1 Li at 1.97 Å, 1 Sb at 1.98 Å, 1 Ti at 2.10 Å, 1 Fe at 2.18 Å
O ×2 at 0.1037 0.4905 0.4282; neighbours 1 Sb at 1.95 Å, 1 Li at 1.97 Å, 1 Fe at 2.09 Å, 1 Ti at 2.16 Å
O ×2 at 0.1024 0.9944 0.9295; neighbours 1 Sb at 1.94 Å, 1 Li at 1.96 Å, 1 Fe at 2.12 Å, 1 Ti at 2.14 Å
Volume 307.5 Å³ per formula unit, formation energy −5596 kJ/mol